## Lowest-energy products of mixtures of solids, 0 K (computed, from a machine-learned potential)

SnS + Sb2S3: no products of lower energy found
CuBr2 + GeBr4: no products of lower energy found
As2S3 + 6 Rb -> 2 As + 3 Rb2S   -230 ± 9 kcal/mol
HgF2 + BF3: no products of lower energy found
MgS + Er2S3: no products of lower energy found
OsCl4 + PbCl2: no products of lower energy found
SnO2 + Sb2O5: no products of lower energy found
Tm2S3 + Cs -> TmS + CsTmS2   -29 ± 5 kcal/mol
XeF2 + SrF2: no products of lower energy found
LuBr3 + EuBr2: no products of lower energy found


SnS + SrS: no products of lower energy found
6 NiSe + Fe → FeSe2 + 2 Ni3Se2   −18 ± 50 kJ/mol
2 RhCl3 + 3 Sr → 2 Rh + 3 SrCl2   −1894 ± 20 kJ/mol


## Li10SnP2S12 polymorphs (±7 meV/atom)

a) P4_2mc, 481.0 Å³ per formula unit, relative energy 12 meV/atom; a = 8.716 Å, c = 12.663 Å
   Li: 4 to 6 S at 2.39–2.78 Å
   Sn: 4 S at 2.37 Å
   P: 4 S at 2.03–2.05 Å
   S: 0 to 1 P at 2.03–2.05 Å, 3 to 5 Li at 2.39–2.78 Å, 0 to 1 Sn at 2.37 Å

b) P1, 488.1 Å³ per formula unit, relative energy 0 meV/atom; a = 8.662 Å, b = 8.715 Å, c = 12.932 Å, α = 89.3 °, β = 89.4 °, γ = 89.7 °
   Li: 4 to 6 S at 2.36–2.91 Å
   Sn: 4 S at 2.34–2.41 Å
   P: 4 S at 2.02–2.06 Å
   S: 0 to 1 P at 2.02–2.06 Å, 3 to 4 Li at 2.36–2.91 Å, 0 to 1 Sn at 2.34–2.41 Å


## Lowest-energy products of mixtures of solids, 0 K

SnS2 + Y2S3: no products of lower energy found

MnBr2 + PBr5: no products of lower energy found


3 SnS2 + 4 Lu = 3 Sn + 2 Lu2S3   -432 ± 10 kcal/mol
Co2S3 + 3 Mg = 2 Co + 3 MgS   -182 ± 6 kcal/mol
XeF4 + LuF3: no products of lower energy found
US3 + HgS: no products of lower energy found
2 LiI + Sr = 2 Li + SrI2   -6 ± 2 kcal/mol
2 RbCl + WCl4 = Rb2WCl6   -19 ± 1.5 kcal/mol


SnS2 + WS2: no products of lower energy found
Ag2S + US3: no products of lower energy found
TiF4 + SrF2: no products of lower energy found
Bi2S3 + BaS -> BaBi2S4   -0.31 ± 0.16 eV
Pr2Se3 + Ho -> HoSe + 2 PrSe   -1.61 ± 0.2 eV
SmBr3 + HBr: no products of lower energy found
NaI + FeI2: no products of lower energy found
2 YCl3 + Pr -> PrCl3 + Y2Cl3   -0.54 ± 0.18 eV


SnS2 + 4 Cs ⟶ Sn + 2 Cs2S
Formation energies (kJ/mol): SnS2 -149; Cs 0; Sn 0; Cs2S -361.
ΔE = 1×(0) + 2×(-361) − 1×(-149) − 4×(0) = -573 ± 20 kJ/mol

PbCl2 + MoCl4: no products of lower energy found


15 SnS2 + 20 Rh = 7 Rh2S3 + 6 RhSn + 9 SnS
Formation energies (kJ/mol): SnS2 -149.08; Rh 0.00; Rh2S3 -280.90; RhSn -105.85; SnS -102.42.
ΔE = 7×(-280.90) + 6×(-105.85) + 9×(-102.42) − 15×(-149.08) − 20×(0.00) ≈ -1287 ± 130 kJ/mol

3 MnSe + 2 La = 3 Mn + La2Se3
Formation energies (kJ/mol): MnSe -184.8; La 0.0; Mn 0.0; La2Se3 -1111.0.
ΔE = 3×(0.0) + 1×(-1111.0) − 3×(-184.8) − 2×(0.0) ≈ -557 ± 30 kJ/mol

2 TaI5 + 5 Be = 2 Ta + 5 BeI2
Formation energies (kJ/mol): TaI5 -293.4; Be 0.0; Ta 0.0; BeI2 -210.0.
ΔE = 2×(0.0) + 5×(-210.0) − 2×(-293.4) − 5×(0.0) ≈ -463 ± 30 kJ/mol